# Relaxed crystal structure (computed, ±1.2 kcal/mol per atom)

### EuAl2Ge2
Space group P-3m1 (No. 164), 5 atoms in the conventional cell
Cell: a = 4.206 Å, c = 7.250 Å
Eu ×1 at 0.0000 0.0000 0.0000
Al ×2 at 0.6667 0.3333 0.3718
Ge ×2 at 0.6667 0.3333 0.7338
Volume 111.0 Å³ per formula unit, formation energy -57 kcal/mol


# Relaxed crystal structure (±3 kJ/mol per atom)

### EuAlGe2O7
Space group P2_1/c (No. 14), 44 atoms in the conventional cell
Cell: a = 7.143 Å, b = 6.484 Å, c = 12.602 Å, β = 117.60 °
Eu ×4 at 0.2621 0.3525 0.5271
Al ×4 at 0.2889 0.3989 0.2706
Ge ×4 at 0.2883 0.6574 0.0470
Ge ×4 at 0.1976 0.9112 0.2783
O ×4 at 0.0745 0.3793 0.3056
O ×4 at 0.0902 0.8263 0.0233
O ×4 at 0.7218 0.6172 0.2785
O ×4 at 0.2496 0.9999 0.4244
O ×4 at 0.2962 0.4482 0.1338
O ×4 at 0.4929 0.8397 0.0825
O ×4 at 0.3425 0.6834 0.3122
Volume 129.3 Å³ per formula unit, formation energy -2888 kJ/mol